Crystal structures of LiFeF3 (computed, from a machine-learned potential, ±7 meV/atom)

1) Cmc2_1, 54.6 Å³ per formula unit, relative energy 0 meV/atom
   Li: 4 F at 1.86–1.96 Å
   Fe: 6 F at 1.97–2.12 Å
   F: 1 to 3 Fe at 1.97–2.12 Å, 0 to 2 Li at 1.86–1.96 Å
2) P6_322, 50.7 Å³ per formula unit, relative energy 10 meV/atom
   Li: 6 F at 1.97 Å
   Fe: 6 F at 2.08 Å
   F: 2 Li at 1.97 Å, 2 Fe at 2.08 Å
3) Pnma, 52.3 Å³ per formula unit, relative energy 19 meV/atom
   Li: 4 F at 1.90–2.00 Å
   Fe: 6 F at 1.98–2.14 Å
   F: 1 to 2 Li at 1.90–2.00 Å, 2 Fe at 1.98–2.14 Å
4) P-1, 57.6 Å³ per formula unit, relative energy 59 meV/atom
   Li: 4 F at 1.77–2.00 Å
   Fe: 6 F at 1.90–2.39 Å
   F: 1 to 2 Li at 1.77–2.00 Å, 1 to 3 Fe at 1.90–2.39 Å

---

Crystal structures of LiFeH2PO5 (±1.5 kcal/mol)

a) Pna2_1, 109.2 Å³ per formula unit, relative energy 2.2 kcal/mol
   Li: 4 O at 1.89–1.93 Å
   Fe: 4 O at 1.96–2.03 Å
   P: 4 O at 1.53 Å
   H: 1 O at 0.96 Å
   O: 0 to 2 H at 0.96 Å, 0 to 1 Li at 1.89–1.93 Å, 0 to 1 P at 1.53 Å, 0 to 1 Fe at 1.96–2.03 Å
b) Pna2_1, 106.6 Å³ per formula unit, relative energy 5.4 kcal/mol
   Li: 4 O at 1.92–1.98 Å
   Fe: 4 O at 1.96–2.03 Å
   P: 4 O at 1.52–1.54 Å
   H: 1 O at 0.98 Å
   O: 0 to 2 H at 0.98 Å, 0 to 1 Fe at 1.96–2.03 Å, 0 to 1 P at 1.52–1.54 Å, 0 to 1 Li at 1.92–1.98 Å
c) P2_1, 106.7 Å³ per formula unit, relative energy 2.2 kcal/mol
   Li: 4 O at 1.85–2.26 Å
   Fe: 6 O at 1.98–2.30 Å
   P: 4 O at 1.51–1.57 Å
   H: 1 O at 0.97 Å
   O: 0 to 1 P at 1.51–1.57 Å, 0 to 2 Li at 1.85–2.26 Å, 0 to 2 Fe at 1.98–2.30 Å, 0 to 2 H at 0.97 Å
d) Pca2_1, 102.4 Å³ per formula unit, relative energy 0.0 kcal/mol
   Li: 4 O at 1.88–1.96 Å
   Fe: 5 O at 1.98–2.57 Å
   P: 4 O at 1.53–1.54 Å
   H: 1 O at 0.97 Å
   O: 0 to 2 H at 0.97 Å, 0 to 1 Li at 1.88–1.96 Å, 1 Fe at 1.98–2.57 Å, 0 to 1 P at 1.53–1.54 Å